# Relaxed crystal structure (computed, from a machine-learned potential, ±0.7 kcal/mol per atom)

WC4Sb2Te3O4F12
Space group Pnma (No. 62), 104 atoms in the conventional cell
Cell: a = 15.222 Å, b = 8.260 Å, c = 14.321 Å
Sb ×4 at 0.3454 0.2500 0.5531
Sb ×4 at 0.0350 0.2500 0.2501
Te ×4 at 0.6257 0.2500 0.5578
Te ×8 at 0.7156 0.0843 0.6918
W ×4 at 0.8113 0.2500 0.5546
C ×4 at 0.7966 0.2500 0.4152
C ×4 at 0.9301 0.2500 0.6230
C ×8 at 0.8696 0.0429 0.5122
O ×4 at 0.7885 0.2500 0.3360
O ×4 at 0.9961 0.2500 0.6595
O ×8 at 0.9049 0.9282 0.4894
F ×4 at 0.2815 0.2500 0.4399
F ×4 at 0.4072 0.2500 0.6659
F ×8 at 0.2700 0.4107 0.6013
F ×8 at 0.4187 0.4125 0.5047
F ×4 at 0.0868 0.2500 0.1306
F ×4 at 0.9848 0.2500 0.3697
F ×8 at 0.1155 0.4104 0.2879
F ×8 at 0.9560 0.0889 0.2121
Volume 450.1 Å³ per formula unit, formation energy -961 kcal/mol